Crystal structures (computed, ±5 kJ/mol per atom)

### YMn2
Space group P6_3/mmc (No. 194), 12 atoms in the conventional cell
Cell: a = 5.458 Å, c = 8.811 Å
Y ×4 at 0.3333 0.6667 0.4376
Mn ×2 at 0.0000 0.0000 0.5000
Mn ×6 at 0.8329 0.1671 0.2500
Volume 56.8 Å³ per formula unit, formation energy -3 kJ/mol
Same arrangement of atoms: ZrCr2, ZrAl2, LuFe2, MgAl2

### KIBr2O
Space group P1 (No. 1), 20 atoms in the conventional cell
Cell: a = 4.213 Å, b = 12.365 Å, c = 12.731 Å, α = 72.20 °, β = 82.17 °, γ = 81.51 °
K ×1 at 0.1891 0.8432 0.3109
K ×1 at 0.8602 0.1559 0.6910
K ×1 at 0.9851 0.3119 0.2756
K ×1 at 0.1030 0.6874 0.7235
I ×1 at 0.4558 0.5007 0.0020
I ×1 at 0.5467 0.0004 0.4959
I ×1 at 0.0317 0.4974 0.5029
I ×1 at 0.0633 0.9982 0.9993
Br ×1 at 0.4289 0.5308 0.2031
Br ×1 at 0.6437 0.4683 0.8031
Br ×1 at 0.5797 0.0956 0.2736
Br ×1 at 0.5079 0.9063 0.7190
Br ×1 at 0.6981 0.6978 0.5177
Br ×1 at 0.3660 0.2984 0.4856
Br ×1 at 0.2459 0.2137 0.9117
Br ×1 at 0.8716 0.7833 0.0885
O ×1 at 0.7416 0.7872 0.2236
O ×1 at 0.2990 0.2225 0.7710
O ×1 at 0.2193 0.3833 0.0562
O ×1 at 0.1634 0.6177 0.9457
Volume 155.4 Å³ per formula unit, formation energy -348 kJ/mol

### LiSnP2O7
Space group Pc (No. 7), 44 atoms in the conventional cell
Cell: a = 9.131 Å, b = 5.051 Å, c = 13.762 Å, β = 115.43 °
Li ×2 at 0.4402 0.9777 0.6498
Li ×2 at 0.1284 0.5655 0.7889
Sn ×2 at 0.2560 0.4775 0.5134
Sn ×2 at 0.7554 0.9775 0.9927
P ×2 at 0.1362 0.0739 0.1259
P ×2 at 0.6743 0.5484 0.6214
P ×2 at 0.3471 0.9358 0.3556
P ×2 at 0.8412 0.5003 0.3607
O ×2 at 0.1073 0.6615 0.6597
O ×2 at 0.5198 0.6786 0.6096
O ×2 at 0.2127 0.9085 0.5472
O ×2 at 0.5302 0.8890 0.3963
O ×2 at 0.9913 0.1185 0.5880
O ×2 at 0.8412 0.7462 0.4225
O ×2 at 0.7531 0.5854 0.2374
O ×2 at 0.3023 0.8023 0.8836
O ×2 at 0.0087 0.5821 0.8780
O ×2 at 0.2649 0.2975 0.8794
O ×2 at 0.7400 0.7237 0.8748
O ×2 at 0.7871 0.2440 0.1115
O ×2 at 0.6510 0.3068 0.5499
O ×2 at 0.2863 0.9267 0.2255
Volume 143.3 Å³ per formula unit, formation energy -2474 kJ/mol

### MoCl4
Space group P-31m (No. 162), 30 atoms in the conventional cell
Cell: a = 12.051 Å, c = 5.821 Å
Mo ×6 at 0.8250 0.6500 0.0000
Cl ×12 at 0.1669 0.4883 0.7526
Cl ×6 at 0.0000 0.6666 0.7635
Cl ×6 at 0.1697 0.0000 0.7827
Volume 122.0 Å³ per formula unit, formation energy -463 kJ/mol

### CHO
Space group P1 (No. 1), 42 atoms in the conventional cell
Cell: a = 4.860 Å, b = 5.007 Å, c = 18.223 Å, α = 86.78 °, β = 83.46 °, γ = 68.43 °
H ×1 at 0.3841 0.2858 0.3807
H ×1 at 0.8587 0.3619 0.8738
H ×1 at 0.5491 0.4604 0.0129
H ×1 at 0.1229 0.0725 0.2031
H ×1 at 0.7016 0.7201 0.7473
H ×1 at 0.2447 0.4435 0.0735
H ×1 at 0.8275 0.4387 0.3594
H ×1 at 0.0065 0.0141 0.9144
H ×1 at 0.7217 0.3831 0.5932
H ×1 at 0.0934 0.4598 0.4501
H ×1 at 0.1278 0.8040 0.1424
H ×1 at 0.9943 0.0846 0.5460
H ×1 at 0.4253 0.6636 0.7005
H ×1 at 0.6426 0.4066 0.2840
C ×1 at 0.3707 0.1525 0.9842
C ×1 at 0.7853 0.2185 0.1283
C ×1 at 0.4879 0.0578 0.6726
C ×1 at 0.4474 0.3156 0.0406
C ×1 at 0.3017 0.4584 0.4208
C ×1 at 0.7089 0.5537 0.3134
C ×1 at 0.5559 0.1876 0.5159
C ×1 at 0.0572 0.2005 0.8932
C ×1 at 0.9180 0.6464 0.2602
C ×1 at 0.4832 0.8216 0.7274
C ×1 at 0.9863 0.9871 0.1756
C ×1 at 0.2417 0.7518 0.3844
C ×1 at 0.7673 0.1706 0.5720
C ×1 at 0.3022 0.1107 0.8304
O ×1 at 0.7925 0.9033 0.2295
O ×1 at 0.4389 0.0166 0.5108
O ×1 at 0.6457 0.1103 0.0861
O ×1 at 0.4947 0.9015 0.9707
O ×1 at 0.5146 0.4209 0.4724
O ×1 at 0.1407 0.3308 0.9501
O ×1 at 0.4531 0.7957 0.3373
O ×1 at 0.7468 0.9737 0.6298
O ×1 at 0.1748 0.4915 0.2466
O ×1 at 0.5072 0.1931 0.8204
O ×1 at 0.2882 0.2854 0.6666
O ×1 at 0.7587 0.4677 0.1279
O ×1 at 0.2583 0.9266 0.7871
O ×1 at 0.0057 0.9463 0.3961
Volume 29.3 Å³ per formula unit, formation energy -196 kJ/mol

### MgPb5
Space group Amm2 (No. 38), 12 atoms in the conventional cell
Cell: a = 5.602 Å, b = 3.460 Å, c = 17.515 Å
Mg ×2 at 0.0000 0.0000 0.2199
Pb ×2 at 0.5000 0.0000 0.0007
Pb ×2 at 0.5000 0.5000 0.1713
Pb ×2 at 0.5000 0.0000 0.3331
Pb ×2 at 0.0000 0.5000 0.0605
Pb ×2 at 0.0000 0.5000 0.3797
Volume 169.7 Å³ per formula unit, formation energy 4 kJ/mol

### Ba8H2Sb4O
Space group I4/mmm (No. 139), 30 atoms in the conventional cell
Cell: a = 5.156 Å, c = 37.468 Å
Ba ×4 at 0.5000 0.0000 0.5000
Ba ×4 at 0.5000 0.5000 0.4153
Ba ×4 at 0.5000 0.0000 0.2500
Ba ×4 at 0.5000 0.5000 0.1592
Sb ×4 at 0.5000 0.5000 0.0669
Sb ×4 at 0.5000 0.5000 0.3200
H ×4 at 0.5000 0.5000 0.2288
O ×2 at 0.5000 0.5000 0.5000
Volume 497.9 Å³ per formula unit, formation energy -2019 kJ/mol

### KFe8H16P8N7O32F8
Space group P1 (No. 1), 80 atoms in the conventional cell
Cell: a = 6.257 Å, b = 10.714 Å, c = 12.953 Å, α = 89.39 °, β = 89.38 °, γ = 89.80 °
K: neighbours 6 O at 2.58–2.93 Å, 2 F at 2.61–2.86 Å
Fe: neighbours 4 O at 1.90–2.24 Å, 2 F at 1.90–1.98 Å
P: neighbours 4 O at 1.49–1.72 Å
H: neighbours 1 N at 1.02–1.04 Å
N: neighbours 0 to 4 H at 1.02–1.04 Å, 0 to 1 O at 1.34 Å
O: neighbours 1 P at 1.49–1.72 Å, 1 Fe at 1.90–2.24 Å, 0 to 1 K at 2.58–2.93 Å, 0 to 1 N at 1.34 Å
F: neighbours 2 Fe at 1.90–1.98 Å, 0 to 1 K at 2.61–2.86 Å
Volume 868.2 Å³ per formula unit, formation energy -12651 kJ/mol